## Relaxed crystal structure (calculated, ±5 kJ/mol per atom)

### Sn3H4N2O10
Space group P2_1/c (No. 14), 76 atoms in the conventional cell
Cell: a = 7.717 Å, b = 8.972 Å, c = 15.900 Å, β = 118.52 °
Sn ×4; neighbours 5 O at 2.15–2.91 Å
Sn ×4; neighbours 5 O at 2.14–2.86 Å
Sn ×4; neighbours 4 O at 2.12–2.68 Å
H ×4; neighbours 1 O at 0.98 Å
H ×4; neighbours 1 O at 0.99 Å
H ×4; neighbours 1 O at 0.98 Å
H ×4; neighbours 1 O at 0.98 Å
N ×4; neighbours 3 O at 1.24–1.26 Å
N ×4; neighbours 3 O at 1.24–1.27 Å
O ×4; neighbours 1 H at 0.98 Å, 2 Sn at 2.15–2.19 Å
O ×4; neighbours 1 H at 0.99 Å, 3 Sn at 2.19–2.35 Å
O ×4; neighbours 1 H at 0.98 Å, 2 Sn at 2.14–2.17 Å
O ×4; neighbours 1 H at 0.98 Å, 2 Sn at 2.12–2.15 Å
O ×4; neighbours 1 N at 1.24 Å, 1 Sn at 2.91 Å
O ×4; neighbours 1 N at 1.25 Å
O ×4; neighbours 1 N at 1.26 Å, 2 Sn at 2.68–2.72 Å
O ×4; neighbours 1 N at 1.25 Å, 1 Sn at 2.86 Å
O ×4; neighbours 1 N at 1.27 Å, 1 Sn at 2.63 Å
O ×4; neighbours 1 N at 1.24 Å
Volume 241.8 Å³ per formula unit, formation energy -1674 kJ/mol